## Relaxed crystal structures (computed, ±0.05 eV per atom)

LaV
Space group Pm-3m (No. 221), 2 atoms in the conventional cell
Cell: a = 3.739 Å
La ×1 at 0.0000 0.0000 0.0000; neighbours 8 V at 3.24 Å, 6 La at 3.74 Å
V ×1 at 0.5000 0.5000 0.5000; neighbours 8 La at 3.24 Å, 6 V at 3.74 Å
Volume 52.3 Å³ per formula unit, formation energy 1.08 eV per formula unit
Same arrangement of atoms: NiGa, TiRu, MgPd, ScCo

---

NaYTiO4
Space group Pbcm (No. 57), 28 atoms in the conventional cell
Cell: a = 12.215 Å, b = 5.381 Å, c = 5.247 Å
Na ×4 at 0.9120 0.9948 0.7500; neighbours 7 O at 2.27–2.94 Å
Y ×4 at 0.6069 0.9746 0.7500; neighbours 8 O at 2.17–2.68 Å
Ti ×4 at 0.7621 0.0092 0.2500; neighbours 6 O at 1.73–2.44 Å
O ×4 at 0.0971 0.5516 0.2500; neighbours 1 Ti at 1.73 Å, 5 Na at 2.27–2.94 Å
O ×4 at 0.4343 0.4307 0.2500; neighbours 4 Y at 2.17–2.68 Å, 1 Ti at 2.44 Å
O ×4 at 0.7443 0.7500 0.5000; neighbours 2 Ti at 1.93 Å, 2 Y at 2.45 Å, 2 Na at 2.77 Å
O ×4 at 0.2897 0.7500 0.0000; neighbours 2 Ti at 1.95 Å, 2 Y at 2.35 Å
Volume 86.2 Å³ per formula unit, formation energy -23.12 eV per formula unit